Relaxed crystal structures (calculated, ±0.7 kcal/mol per atom)

CuTeSeCl
Space group P2_1/c (No. 14), 16 atoms in the conventional cell
Cell: a = 7.927 Å, b = 4.791 Å, c = 11.636 Å, β = 117.21 °
Cu ×4 at 0.6774 0.8640 0.2489; neighbours 2 Cl at 2.32–2.35 Å, 1 Se at 2.42 Å, 1 Te at 2.54 Å
Te ×4 at 0.7778 0.4942 0.1367; neighbours 1 Cu at 2.54 Å, 2 Se at 2.54–2.60 Å
Se ×4 at 0.0774 0.7116 0.1491; neighbours 1 Cu at 2.42 Å, 2 Te at 2.54–2.60 Å
Cl ×4 at 0.5875 0.6322 0.3867; neighbours 2 Cu at 2.32–2.35 Å
Volume 98.3 Å³ per formula unit, formation energy -39 kcal/mol

TlCuCl3
Space group Pm-3m (No. 221), 5 atoms in the conventional cell
Cell: a = 4.788 Å
Tl ×1 at 0.5000 0.5000 0.5000; neighbours 12 Cl at 3.39 Å
Cu ×1 at 0.0000 0.0000 0.0000; neighbours 6 Cl at 2.39 Å
Cl ×3 at 0.5000 0.0000 0.0000; neighbours 2 Cu at 2.39 Å, 4 Tl at 3.39 Å
Volume 109.7 Å³ per formula unit, formation energy -99 kcal/mol

TlCuCl3
Space group P2_1/c (No. 14), 20 atoms in the conventional cell
Cell: a = 3.922 Å, b = 13.973 Å, c = 8.783 Å, β = 95.58 °
Tl ×4 at 0.7746 0.8301 0.5510; neighbours 8 Cl at 3.10–3.40 Å
Cu ×4 at 0.2332 0.9507 0.1558; neighbours 5 Cl at 2.26–2.82 Å
Cl ×4 at 0.2656 0.8033 0.2612; neighbours 1 Cu at 2.26 Å, 4 Tl at 3.10–3.40 Å
Cl ×4 at 0.6800 0.0060 0.3185; neighbours 2 Cu at 2.29–2.82 Å, 3 Tl at 3.18–3.26 Å
Cl ×4 at 0.8157 0.9025 0.9652; neighbours 2 Cu at 2.31 Å, 1 Tl at 3.34 Å
Volume 119.8 Å³ per formula unit, formation energy -104 kcal/mol